## Crystal structures (computed, ±0.03 eV/atom)

HfTe2Se6
Space group P2_1 (No. 4), 18 atoms in the conventional cell
Cell: a = 6.342 Å, b = 9.540 Å, c = 8.360 Å, β = 108.88 °
Hf ×2 at 0.5185 0.5093 0.2397; neighbours 6 Se at 2.63–2.69 Å
Te ×2 at 0.0312 0.7291 0.5080; neighbours 3 Se at 2.53–2.57 Å
Te ×2 at 0.0085 0.7524 0.0080; neighbours 3 Se at 2.55–2.58 Å
Se ×2 at 0.6603 0.7704 0.2750; neighbours 1 Te at 2.55 Å, 1 Hf at 2.63 Å
Se ×2 at 0.7581 0.4359 0.5543; neighbours 1 Te at 2.53 Å, 1 Hf at 2.67 Å
Se ×2 at 0.8044 0.0290 0.6210; neighbours 1 Te at 2.57 Å, 1 Hf at 2.67 Å
Se ×2 at 0.2699 0.9536 0.9848; neighbours 1 Te at 2.58 Å, 1 Hf at 2.69 Å
Se ×2 at 0.2395 0.5625 0.9289; neighbours 1 Te at 2.55 Å, 1 Hf at 2.68 Å
Se ×2 at 0.3358 0.2577 0.2554; neighbours 1 Te at 2.55 Å, 1 Hf at 2.69 Å
Volume 239.3 Å³ per formula unit, formation energy -0.359 eV/atom

HfTe3Se8
Space group P-1 (No. 2), 24 atoms in the conventional cell
Cell: a = 6.949 Å, b = 7.801 Å, c = 14.144 Å, α = 103.33 °, β = 103.39 °, γ = 95.93 °
Hf ×2 at 0.0974 0.7233 0.9935; neighbours 6 Se at 2.56–2.90 Å
Te ×2 at 0.5715 0.2590 0.5778; neighbours 3 Se at 2.46–2.66 Å
Te ×2 at 0.1425 0.0707 0.2290; neighbours 3 Se at 2.50–2.64 Å
Te ×2 at 0.6897 0.6587 0.2029; neighbours 2 Se at 2.54 Å
Se ×2 at 0.3995 0.9520 0.1452; neighbours 1 Te at 2.50 Å, 1 Hf at 2.75 Å
Se ×2 at 0.7567 0.5991 0.4353; neighbours 1 Se at 2.32 Å, 1 Te at 2.62 Å
Se ×2 at 0.4416 0.8736 0.5996; neighbours 1 Te at 2.46 Å
Se ×2 at 0.0047 0.1353 0.6717; neighbours 2 Te at 2.54–2.64 Å
Se ×2 at 0.7729 0.3425 0.1678; neighbours 1 Te at 2.55 Å, 1 Hf at 2.61 Å
Se ×2 at 0.2362 0.4907 0.0823; neighbours 2 Hf at 2.56–2.58 Å
Se ×2 at 0.1491 0.0478 0.9287; neighbours 1 Te at 2.55 Å, 2 Hf at 2.82–2.90 Å
Se ×2 at 0.1758 0.4486 0.4055; neighbours 1 Se at 2.32 Å, 1 Te at 2.66 Å
Volume 357.9 Å³ per formula unit, formation energy -0.245 eV/atom

HfTi4Se10
Space group P-3m1 (No. 164), 15 atoms in the conventional cell
Cell: a = 3.571 Å, c = 29.939 Å
Hf ×1 at 0.0000 0.0000 0.0000; neighbours 6 Se at 2.63 Å
Ti ×2 at 0.0000 0.0000 0.7959; neighbours 6 Se at 2.56 Å
Ti ×2 at 0.0000 0.0000 0.5986; neighbours 6 Se at 2.56 Å
Se ×2 at 0.6667 0.3333 0.7454; neighbours 3 Ti at 2.56 Å
Se ×2 at 0.6667 0.3333 0.5480; neighbours 3 Ti at 2.56 Å
Se ×2 at 0.6667 0.3333 0.3509; neighbours 3 Ti at 2.56 Å
Se ×2 at 0.6667 0.3333 0.1535; neighbours 3 Ti at 2.56 Å
Se ×2 at 0.6667 0.3333 0.9454; neighbours 3 Hf at 2.63 Å
Volume 330.7 Å³ per formula unit, formation energy -1.276 eV/atom

HfTiSe4
Space group P2 (No. 3), 6 atoms in the conventional cell
Cell: a = 6.072 Å, b = 3.632 Å, c = 6.305 Å, β = 90.21 °
Hf ×1 at 0.0000 0.5042 0.5000; neighbours 6 Se at 2.64–2.65 Å
Ti ×1 at 0.0000 0.9782 0.0000; neighbours 6 Se at 2.50–2.66 Å
Se ×2 at 0.2583 0.0007 0.3242; neighbours 1 Ti at 2.57 Å, 2 Hf at 2.64–2.65 Å
Se ×2 at 0.2525 0.5083 0.8429; neighbours 2 Ti at 2.50–2.66 Å, 1 Hf at 2.65 Å
Volume 139.0 Å³ per formula unit, formation energy -1.365 eV/atom

* * *

## Crystal structures (±0.05 eV/atom)

Tl4HfSe4
Space group P-1 (No. 2), 45 atoms in the conventional cell
Cell: a = 9.224 Å, b = 9.234 Å, c = 15.929 Å, α = 105.21 °, β = 104.03 °, γ = 90.23 °
Hf ×2 at 0.6851 0.0179 0.5998; neighbours 6 Se at 2.63–2.74 Å
Hf ×2 at 0.3062 0.1761 0.1992; neighbours 6 Se at 2.63–2.76 Å
Hf ×1 at 0.5000 0.0000 0.0000; neighbours 6 Se at 2.67–2.70 Å
Tl ×2 at 0.0827 0.0578 0.8012; neighbours 5 Se at 2.94–3.37 Å
Tl ×2 at 0.7242 0.2267 0.4008; neighbours 5 Se at 3.02–3.31 Å
Tl ×2 at 0.0873 0.2312 0.5969; neighbours 4 Se at 2.93–3.23 Å
Tl ×2 at 0.4439 0.2284 0.7959; neighbours 5 Se at 3.00–3.35 Å
Tl ×2 at 0.0886 0.3812 0.3914; neighbours 4 Se at 2.98–3.28 Å
Tl ×2 at 0.7044 0.3978 0.1936; neighbours 4 Se at 2.97–3.33 Å
Tl ×2 at 0.4560 0.4129 0.5993; neighbours 5 Se at 2.95–3.30 Å
Tl ×2 at 0.0892 0.5791 0.1990; neighbours 4 Se at 2.92–3.24 Å
Tl ×2 at 0.7255 0.6071 0.0016; neighbours 4 Se at 2.94–3.31 Å
Tl ×2 at 0.0975 0.7644 0.0065; neighbours 5 Se at 2.99–3.34 Å
Se ×2 at 0.0404 0.0583 0.4014; neighbours 1 Hf at 2.63 Å, 5 Tl at 2.93–3.31 Å
Se ×2 at 0.3910 0.0670 0.5804; neighbours 2 Hf at 2.68–2.71 Å, 4 Tl at 3.02–3.28 Å
Se ×2 at 0.2248 0.0691 0.0186; neighbours 2 Hf at 2.69 Å, 4 Tl at 2.99–3.37 Å
Se ×2 at 0.5858 0.0917 0.1810; neighbours 2 Hf at 2.70–2.76 Å, 4 Tl at 2.97–3.34 Å
Se ×2 at 0.0274 0.2388 0.1943; neighbours 1 Hf at 2.63 Å, 5 Tl at 2.94–3.33 Å
Se ×2 at 0.3845 0.2582 0.3805; neighbours 2 Hf at 2.70–2.74 Å, 4 Tl at 2.99–3.30 Å
Se ×2 at 0.3771 0.4504 0.1962; neighbours 1 Hf at 2.63 Å, 5 Tl at 2.92–3.35 Å
Se ×2 at 0.2456 0.7036 0.3958; neighbours 1 Hf at 2.63 Å, 5 Tl at 2.95–3.28 Å
Se ×2 at 0.4287 0.7211 0.0037; neighbours 1 Hf at 2.67 Å, 5 Tl at 2.94–3.31 Å
Se ×2 at 0.2624 0.8984 0.2208; neighbours 2 Hf at 2.68–2.72 Å, 4 Tl at 3.00–3.28 Å
Volume 253.4 Å³ per formula unit, formation energy -0.768 eV/atom

---

Tl2HfSe3
Space group P2_1/m (No. 11), 12 atoms in the conventional cell
Cell: a = 8.077 Å, b = 3.862 Å, c = 10.602 Å, β = 97.30 °
Hf ×2 at 0.9091 0.7500 0.3342; neighbours 6 Se at 2.57–2.78 Å
Tl ×2 at 0.5634 0.7500 0.6578; neighbours 6 Se at 3.06–3.44 Å
Tl ×2 at 0.2476 0.7500 0.0005; neighbours 6 Se at 3.05–3.49 Å
Se ×2 at 0.6284 0.7500 0.1898; neighbours 1 Hf at 2.57 Å, 5 Tl at 3.05–3.45 Å
Se ×2 at 0.9505 0.7500 0.7890; neighbours 2 Hf at 2.66 Å, 4 Tl at 3.07–3.49 Å
Se ×2 at 0.1923 0.7500 0.5135; neighbours 3 Hf at 2.71–2.78 Å, 3 Tl at 3.19–3.44 Å
Volume 164.0 Å³ per formula unit, formation energy -0.975 eV/atom

---

Hf9W4Se
Space group P6_3/mmc (No. 194), 28 atoms in the conventional cell
Cell: a = 8.691 Å, c = 8.636 Å
Hf ×12 at 0.8060 0.6119 0.9516; neighbours 1 Se at 2.73 Å, 4 W at 2.87–3.08 Å, 2 Hf at 3.04 Å
Hf ×6 at 0.4563 0.9127 0.7500; neighbours 2 W at 2.92 Å, 1 Se at 3.17 Å
W ×6 at 0.1099 0.2198 0.7500; neighbours 4 W at 2.72–2.87 Å, 8 Hf at 2.87–3.08 Å
W ×2 at 0.0000 0.0000 0.0000; neighbours 6 W at 2.72 Å, 6 Hf at 2.95 Å
Se ×2 at 0.6667 0.3333 0.7500; neighbours 9 Hf at 2.73–3.17 Å
Volume 282.5 Å³ per formula unit, formation energy -0.273 eV/atom

---

HfSi
Space group Pnma (No. 62), 8 atoms in the conventional cell
Cell: a = 6.870 Å, b = 3.747 Å, c = 5.225 Å
Hf ×4 at 0.1753 0.2500 0.3748; neighbours 7 Si at 2.69–2.88 Å, 10 Hf at 3.32–3.75 Å
Si ×4 at 0.0433 0.2500 0.8601; neighbours 2 Si at 2.45 Å, 7 Hf at 2.69–2.88 Å
Volume 33.6 Å³ per formula unit, formation energy -0.875 eV/atom

---

Hf5Si3
Space group P6_3/mcm (No. 193), 16 atoms in the conventional cell
Cell: a = 7.835 Å, c = 5.482 Å
Hf ×6 at 0.0000 0.7483 0.7500; neighbours 5 Si at 2.69–2.95 Å, 10 Hf at 3.28–3.42 Å
Hf ×4 at 0.3333 0.6667 0.5000; neighbours 8 Hf at 2.74–3.28 Å, 6 Si at 2.78 Å
Si ×6 at 0.3913 0.0000 0.7500; neighbours 9 Hf at 2.69–2.95 Å
Volume 145.7 Å³ per formula unit, formation energy -0.814 eV/atom

---

Hf2Si
Space group I4/mcm (No. 140), 12 atoms in the conventional cell
Cell: a = 6.541 Å, c = 5.178 Å
Hf ×8 at 0.1571 0.3429 0.5000; neighbours 4 Si at 2.79 Å, 11 Hf at 2.91–3.49 Å
Si ×4 at 0.5000 0.5000 0.2500; neighbours 2 Si at 2.59 Å, 8 Hf at 2.79 Å
Volume 55.4 Å³ per formula unit, formation energy -0.802 eV/atom